# Crystal structures (calculated, from a machine-learned potential, ±0.05 eV per atom)

### Rb3Li
Space group I4/mmm (No. 139), 8 atoms in the conventional cell
Cell: a = 6.675 Å, c = 11.952 Å
Rb ×4 at 0.0000 0.5000 0.2500
Rb ×2 at 0.0000 0.0000 0.5000
Li ×2 at 0.0000 0.0000 0.0000
Volume 266.3 Å³ per formula unit, formation energy 0.45 eV per formula unit

### RbLiZnS2
Space group I-4m2 (No. 119), 10 atoms in the conventional cell
Cell: a = 3.964 Å, c = 13.408 Å
Rb ×2 at 0.0000 0.5000 0.7500
Li ×2 at 0.0000 0.0000 0.5000
Zn ×2 at 0.5000 0.5000 0.5000
S ×4 at 0.0000 0.5000 0.4006
Volume 105.4 Å³ per formula unit, formation energy -6.80 eV per formula unit

### Li4Re6S11
Space group Pccn (No. 56), 84 atoms in the conventional cell
Cell: a = 9.549 Å, b = 13.632 Å, c = 11.812 Å
Li ×8 at 0.4374 0.8575 0.3796
Li ×8 at 0.1319 0.2942 0.2918
Re ×8 at 0.1420 0.0553 0.5862
Re ×8 at 0.3898 0.6093 0.4765
Re ×8 at 0.0734 0.4437 0.8720
S ×4 at 0.7500 0.2500 0.0855
S ×8 at 0.6673 0.6337 0.7996
S ×8 at 0.1988 0.4936 0.4396
S ×8 at 0.0403 0.5982 0.7812
S ×8 at 0.1630 0.8978 0.6736
S ×8 at 0.5937 0.7054 0.5174
Volume 384.4 Å³ per formula unit, formation energy -17.58 eV per formula unit

### LiTiRe
Space group F-43m (No. 216), 12 atoms in the conventional cell
Cell: a = 5.961 Å
Li ×4 at 0.5000 0.5000 0.5000
Ti ×4 at 0.2500 0.2500 0.2500
Re ×4 at 0.0000 0.5000 0.5000
Volume 52.9 Å³ per formula unit, formation energy 3.87 eV per formula unit

### Li3Rh
Space group P6_3/mmc (No. 194), 8 atoms in the conventional cell
Cell: a = 5.304 Å, c = 4.432 Å
Li ×6 at 0.3505 0.1752 0.7500
Rh ×2 at 0.6667 0.3333 0.2500
Volume 54.0 Å³ per formula unit, formation energy 0.18 eV per formula unit

### LiRh3
Space group Imm2 (No. 44), 8 atoms in the conventional cell
Cell: a = 2.651 Å, b = 8.549 Å, c = 4.637 Å
Li ×2 at 0.5000 0.5000 0.4881
Rh ×4 at 0.5000 0.7451 0.8056
Rh ×2 at 0.5000 0.0000 0.4976
Volume 52.6 Å³ per formula unit, formation energy -0.24 eV per formula unit

### LiRh2Si2
Space group P4/mbm (No. 127), 10 atoms in the conventional cell
Cell: a = 6.971 Å, c = 2.726 Å
Li ×2 at 0.5000 0.5000 0.0000
Si ×4 at 0.1468 0.6468 0.0000
Rh ×4 at 0.8513 0.6487 0.5000
Volume 66.2 Å³ per formula unit, formation energy -3.56 eV per formula unit

### LiRh3Sn5
Space group Pbcm (No. 57), 36 atoms in the conventional cell
Cell: a = 5.367 Å, b = 9.728 Å, c = 12.710 Å
Li ×4 at 0.0939 0.1073 0.2500
Sn ×8 at 0.3646 0.1273 0.0629
Sn ×8 at 0.1273 0.8259 0.1129
Sn ×4 at 0.3425 0.4247 0.2500
Rh ×8 at 0.1480 0.5522 0.4221
Rh ×4 at 0.5921 0.3056 0.7500
Volume 165.9 Å³ per formula unit, formation energy -4.73 eV per formula unit